# ECo2Si2 (I4/mmm), E = Th, U, Np and Pu (computed, ±0.07 eV per atom)

compound: ThCo2Si2, UCo2Si2, NpCo2Si2, PuCo2Si2
a (Å): 4.003, 3.884, 3.865, 3.861
c (Å): 9.720, 9.610, 9.783, 9.852
energy of formation (eV per formula unit): -4.07, -3.37, -3.30, -3.58

---

# CaQ4O8 (R-3m), Q = Ti, Fe, Co and Ni (±0.03 eV per atom)

compound  a (Å)  c (Å)   volume per formula unit (Å³)  Q–O distance (Å)  energy of formation (eV per formula unit)
CaTi4O8   5.904  16.731  168.4                         1.97              −41.34
CaFe4O8   5.726  16.658  157.7                         1.91              −22.12
CaCo4O8   5.583  16.327  146.9                         1.87              −19.71
CaNi4O8   5.664  16.624  154.0                         1.87              −17.37